Au3Cd polymorphs (calculated, machine-learned potential, ±0.6 kcal/mol)

1) P6_3/mmc, 68.9 Å³ per formula unit, relative energy 0.0 kcal/mol; a = 5.772 Å, c = 4.774 Å
   Cd (0.333, 0.667, 0.750): 12 Au at 2.89–2.91 Å
   Au (0.166, 0.332, 0.250): 8 Au at 2.88–2.91 Å, 4 Cd at 2.89–2.91 Å
2) I4/mmm, 68.9 Å³ per formula unit, relative energy 0.2 kcal/mol; a = 4.087 Å, c = 8.255 Å
   Cd (0.500, 0.500, 0.500): 12 Au at 2.89 Å
   Au (0.000, 0.500, 0.250): 8 Au at 2.89 Å, 4 Cd at 2.90 Å
   Au (0.000, 0.000, 0.500): 4 Cd at 2.89 Å, 8 Au at 2.90 Å
3) Pm-3m, 68.9 Å³ per formula unit, relative energy 0.1 kcal/mol; a = 4.099 Å
   Cd (0.500, 0.500, 0.500): 12 Au at 2.90 Å
   Au (0.500, 0.000, 0.000): 4 Cd at 2.90 Å, 8 Au at 2.90 Å